Mixtures of solids and their lowest-energy products at 0 K (calculated, machine-learned potential)

3 MgO + 3 La ⟶ Mg3La + La2O3
Formation energies (eV): MgO -6.257; La 0.000; Mg3La -0.643; La2O3 -18.572.
ΔE = 1×(-0.643) + 1×(-18.572) − 3×(-6.257) − 3×(0.000) ≈ -0.44 ± 0.18 eV

Al2Te3 + 2 Tm ⟶ 2 Al + Tm2Te3
Formation energies (eV): Al2Te3 -2.83; Tm 0.00; Al 0.00; Tm2Te3 -8.11.
ΔE = 2×(0.00) + 1×(-8.11) − 1×(-2.83) − 2×(0.00) = -5.28 ± 0.3 eV

Sb2S3 + 3 Ba ⟶ 2 Sb + 3 BaS
Formation energies (eV): Sb2S3 -1.527; Ba 0.000; Sb 0.000; BaS -4.907.
ΔE = 2×(0.000) + 3×(-4.907) − 1×(-1.527) − 3×(0.000) ≈ -13.19 ± 0.3 eV

ThS2 + ZnS: no products of lower energy found

SmBr3 + Pb: no products of lower energy found

3 ZrF4 + 4 Lu ⟶ 3 Zr + 4 LuF3
Formation energies (eV): ZrF4 -19.887; Lu 0.000; Zr 0.000; LuF3 -17.445.
ΔE = 3×(0.000) + 4×(-17.445) − 3×(-19.887) − 4×(0.000) ≈ -10.12 ± 0.4 eV

5 B2O3 + 10 Sm ⟶ 2 SmB4 + 3 Sm2O3 + 2 SmBO3
Formation energies (eV): B2O3 -13.420; Sm 0.000; SmB4 -3.250; Sm2O3 -18.840; SmBO3 -16.963.
ΔE = 2×(-3.250) + 3×(-18.840) + 2×(-16.963) − 5×(-13.420) − 10×(0.000) ≈ -29.85 ± 0.7 eV

2 SmI3 + Ce ⟶ SmI2 + CeSmI4
Formation energies (eV): SmI3 -6.0790; Ce 0.0000; SmI2 -5.5314; CeSmI4 -10.2622.
ΔE = 1×(-5.5314) + 1×(-10.2622) − 2×(-6.0790) − 1×(0.0000) ≈ -3.64 ± 0.18 eV